# Crystal structures (calculated, machine-learned potential, ±0.05 eV per atom)

### LiH2BrO5
Space group C2/c (No. 15), 72 atoms in the conventional cell
Cell: a = 14.414 Å, b = 5.470 Å, c = 10.515 Å, β = 111.94 °
Li ×4 at 0.7500 0.2500 0.5000; neighbours 6 O at 2.06–2.15 Å
Li ×4 at 0.5000 0.0713 0.2500; neighbours 6 O at 2.10–2.17 Å
H ×8 at 0.9039 0.5568 0.9887; neighbours 1 O at 0.97 Å
H ×8 at 0.8578 0.3728 0.0590; neighbours 1 O at 0.97 Å
Br ×8 at 0.6311 0.5553 0.2119; neighbours 4 O at 1.61 Å
O ×8 at 0.6712 0.5529 0.3775; neighbours 1 Br at 1.62 Å, 1 Li at 2.14 Å
O ×8 at 0.7240 0.5590 0.1625; neighbours 1 Br at 1.61 Å, 1 Li at 2.15 Å
O ×8 at 0.5632 0.3182 0.1512; neighbours 1 Br at 1.61 Å, 1 Li at 2.11 Å
O ×8 at 0.5645 0.7983 0.1575; neighbours 1 Br at 1.61 Å, 1 Li at 2.17 Å
O ×8 at 0.8786 0.5418 0.0619; neighbours 2 H at 0.97 Å, 2 Li at 2.06–2.10 Å
Volume 96.1 Å³ per formula unit, formation energy -6.09 eV per formula unit

---

### LiH2BrO5
Space group Cc (No. 9), 72 atoms in the conventional cell
Cell: a = 18.576 Å, b = 3.635 Å, c = 11.607 Å, β = 96.58 °
Li ×4 at 0.2483 0.4925 0.5561; neighbours 4 O at 1.95–2.07 Å
Li ×4 at 0.4974 0.7835 0.7450; neighbours 4 O at 2.01–2.10 Å
H ×4 at 0.3659 0.1750 0.1119; neighbours 1 O at 0.98 Å
H ×4 at 0.1378 0.6416 0.3809; neighbours 1 O at 0.98 Å
H ×4 at 0.3472 0.6764 0.9737; neighbours 1 O at 0.98 Å
H ×4 at 0.1613 0.0705 0.5043; neighbours 1 O at 0.98 Å
Br ×4 at 0.1361 0.8622 0.6961; neighbours 4 O at 1.63–2.06 Å
Br ×4 at 0.3601 0.3508 0.8055; neighbours 4 O at 1.63–2.06 Å
O ×4 at 0.1981 0.9880 0.5658; neighbours 1 H at 0.98 Å, 2 Li at 2.04–2.07 Å, 1 Br at 2.06 Å
O ×4 at 0.3103 0.5188 0.9310; neighbours 1 H at 0.98 Å, 1 Br at 1.91 Å, 1 Li at 1.95 Å
O ×4 at 0.1869 0.1097 0.7903; neighbours 1 Br at 1.63 Å
O ×4 at 0.3103 0.5916 0.7055; neighbours 1 Br at 1.65 Å, 1 Li at 2.00 Å
O ×4 at 0.0698 0.6973 0.8110; neighbours 1 O at 1.44 Å, 1 Br at 2.01 Å, 1 Li at 2.10 Å
O ×4 at 0.4284 0.1890 0.6865; neighbours 1 O at 1.44 Å, 1 Li at 2.02 Å, 1 Br at 2.06 Å
O ×4 at 0.0684 0.1064 0.6358; neighbours 1 Br at 1.63 Å, 1 Li at 2.03 Å
O ×4 at 0.4308 0.5931 0.8558; neighbours 1 Br at 1.63 Å, 1 Li at 2.01 Å
O ×4 at 0.3910 0.0343 0.5821; neighbours 1 H at 0.98 Å, 1 O at 1.44 Å
O ×4 at 0.1123 0.5608 0.9135; neighbours 1 H at 0.98 Å, 1 O at 1.44 Å
Volume 97.3 Å³ per formula unit, formation energy -4.82 eV per formula unit